# Relaxed crystal structures (computed, ±5 kJ/mol per atom)

### Cu8O7
Space group Cm (No. 8), 30 atoms in the conventional cell
Cell: a = 11.488 Å, b = 5.762 Å, c = 5.887 Å, β = 120.79 °
Cu ×2 at 0.4969 0.5000 0.0057; neighbours 4 O at 1.91–1.96 Å
Cu ×2 at 0.4921 0.0000 0.9788; neighbours 3 O at 1.85–2.25 Å
Cu ×4 at 0.2467 0.7496 0.9993; neighbours 4 O at 1.89–1.98 Å
Cu ×2 at 0.2504 0.0000 0.4964; neighbours 3 O at 1.86–1.96 Å
Cu ×2 at 0.2348 0.5000 0.5007; neighbours 4 O at 1.92–1.94 Å
Cu ×4 at 0.4889 0.7494 0.5115; neighbours 3 O at 1.83–1.99 Å
O ×2 at 0.1912 0.0000 0.1341; neighbours 4 Cu at 1.88–1.96 Å
O ×2 at 0.1794 0.5000 0.1290; neighbours 4 Cu at 1.86–1.96 Å
O ×2 at 0.3057 0.5000 0.8749; neighbours 4 Cu at 1.89–1.92 Å
O ×2 at 0.4277 0.5000 0.6281; neighbours 4 Cu at 1.88–1.94 Å
O ×2 at 0.3082 0.0000 0.8546; neighbours 4 Cu at 1.85–1.98 Å
O ×2 at 0.0559 0.0000 0.3729; neighbours 4 Cu at 1.91–1.99 Å
O ×2 at 0.0465 0.5000 0.4047; neighbours 4 Cu at 1.83–2.25 Å
Volume 167.4 Å³ per formula unit, formation energy -972 kJ/mol

### Sm4Mo4O11
Space group Pbam (No. 55), 76 atoms in the conventional cell
Cell: a = 10.867 Å, b = 16.087 Å, c = 5.704 Å
Sm ×4 at 0.1151 0.5813 0.0000; neighbours 7 O at 2.26–2.69 Å
Sm ×4 at 0.8913 0.7384 0.0000; neighbours 7 O at 2.26–2.63 Å
Sm ×4 at 0.9109 0.5972 0.5000; neighbours 7 O at 2.31–2.43 Å
Sm ×4 at 0.6797 0.7746 0.5000; neighbours 7 O at 2.30–2.51 Å
Mo ×4 at 0.4102 0.5625 0.0000; neighbours 4 O at 2.05–2.11 Å, 7 Mo at 2.72–2.85 Å
Mo ×4 at 0.4145 0.5616 0.5000; neighbours 4 O at 2.03–2.18 Å, 7 Mo at 2.72–2.85 Å
Mo ×8 at 0.3719 0.4165 0.2291; neighbours 5 O at 2.03–2.10 Å, 5 Mo at 2.61–2.84 Å
O ×4 at 0.5000 0.0000 0.2480; neighbours 4 Sm at 2.30–2.33 Å
O ×4 at 0.7366 0.5194 0.0000; neighbours 3 Mo at 2.04–2.07 Å, 1 Sm at 2.29 Å
O ×4 at 0.5362 0.6576 0.0000; neighbours 3 Mo at 2.03–2.05 Å, 1 Sm at 2.30 Å
O ×4 at 0.7241 0.5231 0.5000; neighbours 3 Mo at 2.03–2.10 Å, 1 Sm at 2.35 Å
O ×4 at 0.5473 0.6516 0.5000; neighbours 3 Mo at 2.04–2.09 Å, 1 Sm at 2.45 Å
O ×8 at 0.8111 0.8660 0.7550; neighbours 2 Mo at 2.11–2.18 Å, 3 Sm at 2.51–2.69 Å
O ×8 at 0.4682 0.1749 0.2501; neighbours 4 Sm at 2.26–2.33 Å
O ×8 at 0.7343 0.1729 0.2572; neighbours 1 Mo at 2.08 Å, 3 Sm at 2.26–2.43 Å
Volume 249.3 Å³ per formula unit, formation energy -5288 kJ/mol

### BaAl2Si2
Space group Cmcm (No. 63), 20 atoms in the conventional cell
Cell: a = 4.294 Å, b = 10.737 Å, c = 10.179 Å
Ba ×4 at 0.0000 0.0863 0.2500; neighbours 6 Si at 3.30–3.36 Å, 10 Al at 3.62–3.84 Å, 2 Ba at 4.29 Å
Al ×8 at 0.0000 0.3794 0.4658; neighbours 3 Si at 2.52–2.57 Å, 1 Al at 2.68 Å, 5 Ba at 3.62–3.84 Å
Si ×8 at 0.0000 0.2004 0.8673; neighbours 1 Si at 2.39 Å, 3 Al at 2.52–2.57 Å, 3 Ba at 3.30–3.36 Å
Volume 117.3 Å³ per formula unit, formation energy -149 kJ/mol


### TbCoB4
Space group Pbam (No. 55), 24 atoms in the conventional cell
Cell: a = 5.894 Å, b = 11.419 Å, c = 3.383 Å
Tb ×4 at 0.3726 0.1500 0.5000; neighbours 14 B at 2.58–2.71 Å, 4 Co at 2.98–3.07 Å, 5 Tb at 3.38–3.74 Å
Co ×4 at 0.3657 0.4110 0.5000; neighbours 10 B at 2.19–2.29 Å, 3 Co at 2.58–3.38 Å, 4 Tb at 2.98–3.07 Å
B ×4 at 0.1115 0.0461 0.0000; neighbours 3 B at 1.68–1.73 Å, 4 Co at 2.28 Å, 2 Tb at 2.58 Å
B ×4 at 0.1393 0.4673 0.0000; neighbours 3 B at 1.72–1.80 Å, 2 Co at 2.25 Å, 4 Tb at 2.67–2.69 Å
B ×4 at 0.0224 0.1903 0.0000; neighbours 3 B at 1.73–1.84 Å, 2 Co at 2.25 Å, 4 Tb at 2.64–2.71 Å
B ×4 at 0.2173 0.3158 0.0000; neighbours 3 B at 1.79–1.84 Å, 2 Co at 2.19 Å, 4 Tb at 2.67–2.70 Å
Volume 56.9 Å³ per formula unit, formation energy -355 kJ/mol

### C2SbN2F5
Space group Cmcm (No. 63), 40 atoms in the conventional cell
Cell: a = 6.510 Å, b = 15.766 Å, c = 6.349 Å
Sb ×4 at 0.0000 0.1261 0.2500; neighbours 5 F at 1.85–1.86 Å, 1 N at 2.19 Å
C ×4 at 0.0000 0.4252 0.2500; neighbours 1 N at 1.16 Å, 1 C at 1.38 Å
C ×4 at 0.0000 0.3375 0.2500; neighbours 1 N at 1.15 Å, 1 C at 1.38 Å
N ×4 at 0.0000 0.2648 0.2500; neighbours 1 C at 1.15 Å, 1 Sb at 2.19 Å
N ×4 at 0.0000 0.4985 0.2500; neighbours 1 C at 1.16 Å
F ×16 at 0.2026 0.1382 0.4551; neighbours 1 Sb at 1.86 Å
F ×4 at 0.0000 0.0089 0.2500; neighbours 1 Sb at 1.85 Å
Volume 162.9 Å³ per formula unit, formation energy -1099 kJ/mol

### LiErIn2
Space group Fm-3m (No. 225), 16 atoms in the conventional cell
Cell: a = 7.111 Å
Li ×4 at 0.0000 0.0000 0.5000; neighbours 8 In at 3.08 Å, 6 Er at 3.56 Å
Er ×4 at 0.0000 0.0000 0.0000; neighbours 8 In at 3.08 Å, 6 Li at 3.56 Å
In ×8 at 0.2500 0.7500 0.2500; neighbours 4 Er at 3.08 Å, 4 Li at 3.08 Å
Volume 89.9 Å³ per formula unit, formation energy -167 kJ/mol